## Relaxed crystal structures (calculated, machine-learned potential, ±0.05 eV per atom)

Li2MnTi3O8
Space group P2_13 (No. 198), 56 atoms in the conventional cell
Cell: a = 8.402 Å
Li ×4 at 0.1265 0.8735 0.3735
Li ×4 at 0.2482 0.7482 0.7518
Ti ×12 at 0.1173 0.6228 0.1280
Mn ×4 at 0.0003 0.4997 0.5003
O ×12 at 0.1033 0.1286 0.3919
O ×4 at 0.1119 0.6119 0.8881
O ×12 at 0.1244 0.1471 0.8575
O ×4 at 0.1387 0.3613 0.6387
Volume 148.3 Å³ per formula unit, formation energy −41.51 eV per formula unit

---

CaSnS3
Space group Ima2 (No. 46), 20 atoms in the conventional cell
Cell: a = 9.593 Å, b = 6.815 Å, c = 6.916 Å
Ca ×4 at 0.7500 0.0282 0.0371
Sn ×4 at 0.5000 0.5000 0.0080
S ×4 at 0.2500 0.3751 0.9411
S ×8 at 0.5729 0.2637 0.2632
Volume 113.0 Å³ per formula unit, formation energy −5.56 eV per formula unit

---

KH5O3
Space group Fdd2 (No. 43), 144 atoms in the conventional cell
Cell: a = 9.981 Å, b = 13.319 Å, c = 10.084 Å
K ×16 at 0.0010 0.6312 0.1225
H ×16 at 0.7672 0.9601 0.1756
H ×16 at 0.5343 0.9490 0.4134
H ×16 at 0.3008 0.5493 0.0789
H ×16 at 0.0096 0.8783 0.1014
H ×16 at 0.0606 0.5404 0.8517
O ×8 at 0.0000 0.5000 0.3501
O ×16 at 0.2272 0.5046 0.1071
O ×16 at 0.0769 0.8684 0.0341
O ×8 at 0.0000 0.5000 0.9075
Volume 83.8 Å³ per formula unit, formation energy −11.60 eV per formula unit

---

Sr2MgFeTiO6
Space group P1 (No. 1), 11 atoms in the conventional cell
Cell: a = 5.487 Å, b = 5.563 Å, c = 6.267 Å, α = 65.31 °, β = 67.69 °, γ = 62.38 °
Sr ×1 at 0.2346 0.3203 0.1906
Sr ×1 at 0.6719 0.7246 0.8659
Mg ×1 at 0.8584 0.9646 0.2605
Ti ×1 at 0.4736 0.5343 0.4830
Fe ×1 at 0.0709 0.0559 0.7565
O ×1 at 0.3502 0.2131 0.6056
O ×1 at 0.7609 0.3465 0.2507
O ×1 at 0.2686 0.8012 0.2569
O ×1 at 0.7427 0.6507 0.4825
O ×1 at 0.2169 0.6633 0.7761
O ×1 at 0.7204 0.0947 0.9646
Volume 149.9 Å³ per formula unit, formation energy −30.75 eV per formula unit

---

K2RuH12S2O14
Space group P2_1/c (No. 14), 62 atoms in the conventional cell
Cell: a = 6.091 Å, b = 12.167 Å, c = 8.854 Å, β = 104.75 °
K ×4 at 0.8509 0.1568 0.6410
H ×4 at 0.8534 0.5586 0.4060
H ×4 at 0.5032 0.3077 0.3624
H ×4 at 0.4057 0.6221 0.2423
H ×4 at 0.1763 0.5863 0.2779
H ×4 at 0.8345 0.6476 0.5283
H ×4 at 0.5683 0.8969 0.2683
Ru ×2 at 0.5000 0.5000 0.5000
S ×4 at 0.2273 0.3689 0.9158
O ×4 at 0.1230 0.0578 0.2843
O ×4 at 0.9249 0.7264 0.0883
O ×4 at 0.7476 0.5708 0.9370
O ×4 at 0.5485 0.8301 0.5990
O ×4 at 0.8180 0.5687 0.5066
O ×4 at 0.5411 0.3813 0.3323
O ×4 at 0.6701 0.1128 0.1737
Volume 317.3 Å³ per formula unit, formation energy −42.68 eV per formula unit

---

BaMg2Al6Si9O30
Space group P1 (No. 1), 96 atoms in the conventional cell
Cell: a = 10.084 Å, b = 10.113 Å, c = 14.289 Å, α = 89.52 °, β = 89.39 °, γ = 60.44 °
Ba: neighbours 12 O at 2.76–3.59 Å
Mg: neighbours 6 O at 2.02–2.23 Å
Al: neighbours 4 O at 1.66–1.79 Å
Si: neighbours 4 O at 1.56–1.65 Å
O: neighbours 0 to 2 Si at 1.56–1.65 Å, 0 to 2 Al at 1.66–1.79 Å, 0 to 1 Ba at 2.76–3.59 Å, 0 to 1 Mg at 2.02–2.23 Å
Volume 633.7 Å³ per formula unit, formation energy −158.44 eV per formula unit

---

CuMnH10Se2Cl2O10
Space group Pnma (No. 62), 104 atoms in the conventional cell
Cell: a = 9.099 Å, b = 18.035 Å, c = 7.096 Å
Mn ×4 at 0.1590 0.7500 0.5573
Cu ×4 at 0.0000 0.5000 0.5000
H ×8 at 0.0485 0.5631 0.9007
H ×8 at 0.3527 0.6599 0.7520
H ×8 at 0.2691 0.6094 0.6114
H ×8 at 0.0884 0.7061 0.9286
H ×8 at 0.3145 0.7083 0.2304
Se ×8 at 0.1895 0.5509 0.1641
Cl ×8 at 0.9734 0.6512 0.4693
O ×8 at 0.2891 0.4847 0.0553
O ×8 at 0.0436 0.4996 0.2303
O ×8 at 0.1130 0.5976 0.9721
O ×8 at 0.3056 0.6598 0.6292
O ×4 at 0.0918 0.7500 0.8503
O ×4 at 0.2568 0.7500 0.2752
Volume 291.1 Å³ per formula unit, formation energy −29.40 eV per formula unit

---

InH12NS2O12
Space group P2_1/c (No. 14), 112 atoms in the conventional cell
Cell: a = 10.469 Å, b = 10.858 Å, c = 9.127 Å, β = 102.51 °
In ×4 at 0.7066 0.6351 0.5981
H ×4 at 0.1709 0.9832 0.6774
H ×4 at 0.0786 0.6853 0.6580
H ×4 at 0.1635 0.5708 0.6717
H ×4 at 0.4123 0.1823 0.6050
H ×4 at 0.3628 0.8204 0.5197
H ×4 at 0.9086 0.4715 0.6948
H ×4 at 0.2499 0.7125 0.5162
H ×4 at 0.7465 0.2041 0.6400
H ×4 at 0.6313 0.3072 0.5806
H ×4 at 0.0866 0.9098 0.4575
H ×4 at 0.6055 0.8711 0.5605
H ×4 at 0.1451 0.0325 0.4218
S ×4 at 0.1057 0.3046 0.6374
S ×4 at 0.4694 0.4857 0.7186
N ×4 at 0.3085 0.7551 0.4543
O ×4 at 0.0779 0.4213 0.7045
O ×4 at 0.2358 0.2580 0.7181
O ×4 at 0.0040 0.2149 0.6381
O ×4 at 0.1679 0.6596 0.6626
O ×4 at 0.5446 0.3729 0.7300
O ×4 at 0.5569 0.5960 0.7190
O ×4 at 0.5981 0.0017 0.6596
O ×4 at 0.8205 0.4843 0.7117
O ×4 at 0.3722 0.4915 0.5714
O ×4 at 0.1529 0.9704 0.4991
O ×4 at 0.1191 0.3267 0.4795
O ×4 at 0.3991 0.2052 0.4993
Volume 253.2 Å³ per formula unit, formation energy −35.17 eV per formula unit